Relaxed crystal structure (calculated, machine-learned potential, ±0.7 kcal/mol per atom)

LiNi2P3O10
Space group C2/c (No. 15), 64 atoms in the conventional cell
Cell: a = 14.158 Å, b = 8.069 Å, c = 9.045 Å, β = 125.71 °
Li ×4 at 0.0000 0.4093 0.2500; neighbours 4 O at 1.96–1.99 Å
Ni ×8 at 0.2348 0.4963 0.0518; neighbours 4 O at 1.92–1.97 Å
P ×8 at 0.1280 0.6973 0.1900; neighbours 4 O at 1.50–1.62 Å
P ×4 at 0.0000 0.9282 0.2500; neighbours 4 O at 1.49–1.59 Å
O ×8 at 0.8917 0.0256 0.1261; neighbours 1 P at 1.49 Å, 1 Ni at 1.92 Å
O ×8 at 0.2649 0.3035 0.1997; neighbours 1 P at 1.50 Å, 1 Ni at 1.93 Å
O ×8 at 0.1079 0.6343 0.0161; neighbours 1 P at 1.51 Å, 1 Ni at 1.97 Å, 1 Li at 1.99 Å
O ×8 at 0.1252 0.5553 0.2973; neighbours 1 P at 1.52 Å, 1 Ni at 1.93 Å, 1 Li at 1.96 Å
O ×8 at 0.0155 0.8096 0.1254; neighbours 2 P at 1.59–1.62 Å
Volume 209.7 Å³ per formula unit, formation energy -807 kcal/mol